## Relaxed crystal structure (computed, ±0.03 eV per atom)

### Li2Co3NiO8
Space group C2/m (No. 12), 28 atoms in the conventional cell
Cell: a = 9.602 Å, b = 5.591 Å, c = 5.669 Å, β = 123.36 °
Li ×4; neighbours 6 O at 2.09–2.14 Å
Co ×2; neighbours 6 O at 1.86 Å
Co ×4; neighbours 6 O at 1.89 Å
Ni ×2; neighbours 6 O at 1.86 Å
O ×4; neighbours 1 Ni at 1.86 Å, 2 Co at 1.90 Å, 2 Li at 2.09 Å
O ×4; neighbours 3 Co at 1.86–1.90 Å, 2 Li at 2.10 Å
O ×8; neighbours 1 Ni at 1.87 Å, 2 Co at 1.87–1.89 Å, 1 Li at 2.14 Å
Volume 127.1 Å³ per formula unit, formation energy -19.73 eV per formula unit


## Relaxed crystal structures (±0.05 eV per atom)

### La3Sn4
Space group Cmcm (No. 63), 28 atoms in the conventional cell
Cell: a = 4.514 Å, b = 11.839 Å, c = 15.787 Å
La ×8 at 0.0000 0.3267 0.0974; neighbours 9 Sn at 3.31–4.16 Å, 9 La at 4.14–5.13 Å
La ×4 at 0.0000 0.0419 0.2500; neighbours 9 Sn at 3.20–3.98 Å, 8 La at 4.14–4.51 Å
Sn ×4 at 0.0000 0.0000 0.0000; neighbours 4 Sn at 3.14 Å, 8 La at 3.42–4.16 Å
Sn ×8 at 0.5000 0.1152 0.1075; neighbours 3 Sn at 2.91–3.14 Å, 6 La at 3.30–3.42 Å
Sn ×4 at 0.5000 0.2714 0.2500; neighbours 2 Sn at 2.91 Å, 7 La at 3.20–3.53 Å
Volume 210.9 Å³ per formula unit, formation energy -6.22 eV per formula unit

### CoCr2Se4
Space group P-1 (No. 2), 7 atoms in the conventional cell
Cell: a = 4.795 Å, b = 5.001 Å, c = 5.828 Å, α = 97.02 °, β = 98.42 °, γ = 93.29 °
Cr ×2 at 0.4537 0.7767 0.1838; neighbours 5 Se at 2.48–2.59 Å
Co ×1 at 0.0000 0.0000 0.0000; neighbours 4 Se at 2.34 Å
Se ×2 at 0.9779 0.8044 0.3424; neighbours 1 Co at 2.34 Å, 1 Se at 2.49 Å, 2 Cr at 2.54–2.59 Å
Se ×2 at 0.6076 0.7233 0.7931; neighbours 1 Co at 2.35 Å, 3 Cr at 2.48–2.52 Å
Volume 136.8 Å³ per formula unit, formation energy -1.89 eV per formula unit